Crystal structure (calculated, ±3 kJ/mol per atom)

Li3Sb3P4O16
Space group P-1 (No. 2), 52 atoms in the conventional cell
Cell: a = 9.224 Å, b = 9.318 Å, c = 10.283 Å, α = 107.97 °, β = 103.72 °, γ = 112.33 °
Li ×2 at 0.2363 0.6903 0.2564; neighbours 4 O at 1.98–2.05 Å
Li ×2 at 0.6442 0.6060 0.1317; neighbours 3 O at 1.93–1.98 Å
Li ×2 at 0.9864 0.0208 0.6990; neighbours 4 O at 1.87–2.26 Å
Sb ×2 at 0.2422 0.4502 0.4660; neighbours 4 O at 1.98–2.38 Å, 1 P at 2.86 Å
Sb ×2 at 0.7207 0.9586 0.8556; neighbours 4 O at 2.02–2.28 Å
Sb ×2 at 0.2372 0.8120 0.7463; neighbours 3 O at 1.98–2.01 Å
P ×2 at 0.9603 0.7138 0.3975; neighbours 4 O at 1.49–1.62 Å, 1 Sb at 2.86 Å
P ×2 at 0.0553 0.2563 0.0925; neighbours 4 O at 1.47–1.60 Å
P ×2 at 0.5616 0.2165 0.9406; neighbours 4 O at 1.49–1.57 Å
P ×2 at 0.5601 0.7713 0.5159; neighbours 4 O at 1.46–1.58 Å
O ×2 at 0.9059 0.1590 0.1378; neighbours 1 P at 1.60 Å, 1 Sb at 2.01 Å
O ×2 at 0.6067 0.1934 0.0859; neighbours 1 P at 1.56 Å, 1 Sb at 2.00 Å
O ×2 at 0.4464 0.7020 0.5991; neighbours 1 P at 1.58 Å, 1 Sb at 2.09 Å
O ×2 at 0.8233 0.5201 0.3609; neighbours 1 P at 1.62 Å, 1 Sb at 1.99 Å
O ×2 at 0.1234 0.7190 0.3966; neighbours 1 P at 1.49 Å, 1 Li at 1.98 Å
O ×2 at 0.2057 0.2357 0.1688; neighbours 1 P at 1.53 Å, 1 Sb at 2.13 Å
O ×2 at 0.9765 0.8105 0.5606; neighbours 1 P at 1.58 Å, 1 Li at 1.99 Å, 1 Sb at 2.38 Å
O ×2 at 0.6814 0.1883 0.8678; neighbours 1 P at 1.53 Å, 1 Li at 2.05 Å, 1 Sb at 2.28 Å
O ×2 at 0.6021 0.6254 0.4460; neighbours 1 P at 1.56 Å, 1 Sb at 1.98 Å
O ×2 at 0.3708 0.0682 0.8408; neighbours 1 P at 1.57 Å, 1 Sb at 1.98 Å
O ×2 at 0.8734 0.7650 0.2903; neighbours 1 P at 1.51 Å, 2 Li at 1.87–1.95 Å
O ×2 at 0.1002 0.4373 0.1299; neighbours 1 P at 1.47 Å, 1 Li at 1.98 Å
O ×2 at 0.4771 0.8071 0.3993; neighbours 1 P at 1.46 Å, 1 Li at 1.98 Å
O ×2 at 0.2724 0.0729 0.3486; neighbours 1 P at 1.57 Å, 1 Sb at 2.05 Å, 1 Li at 2.07 Å
O ×2 at 0.9702 0.1284 0.9210; neighbours 1 P at 1.58 Å, 1 Sb at 2.02 Å, 1 Li at 2.26 Å
O ×2 at 0.4402 0.6169 0.0303; neighbours 1 P at 1.49 Å, 2 Li at 1.93–1.98 Å
Volume 355.9 Å³ per formula unit, formation energy -5536 kJ/mol

Crystal structures (±0.05 eV per atom)

### Na4Mg3SnSiS5O24
Space group P1 (No. 1), 114 atoms in the conventional cell
Cell: a = 8.633 Å, b = 8.650 Å, c = 22.155 Å, α = 89.95 °, β = 89.35 °, γ = 60.13 °
Na: neighbours 5 to 8 O at 2.18–3.03 Å
Mg: neighbours 6 O at 1.90–2.25 Å
Si: neighbours 4 O at 1.58–1.68 Å
Sn: neighbours 6 O at 1.91–2.21 Å
S: neighbours 4 O at 1.44–1.54 Å
O: neighbours 0 to 1 S at 1.44–1.54 Å, 0 to 1 Mg at 1.90–2.25 Å, 0 to 3 Na at 2.18–3.03 Å, 0 to 1 Si at 1.58–1.68 Å, 0 to 1 Sn at 1.91–2.21 Å
Volume 478.2 Å³ per formula unit, formation energy -82.57 eV per formula unit

---

### Rb2KAuF6
Space group Fm-3m (No. 225), 40 atoms in the conventional cell
Cell: a = 9.067 Å
K ×4 at 0.0000 0.5000 0.5000; neighbours 6 F at 2.45 Å
Rb ×8 at 0.2500 0.7500 0.7500; neighbours 12 F at 3.21 Å
Au ×4 at 0.0000 0.0000 0.5000; neighbours 6 F at 2.08 Å
F ×24 at 0.7295 0.5000 0.5000; neighbours 1 Au at 2.08 Å, 1 K at 2.45 Å, 4 Rb at 3.21 Å
Volume 186.3 Å³ per formula unit, formation energy -21.67 eV per formula unit
Same arrangement of atoms: Rb2LiHoCl6, Ba2GdReO6, Sr2MnTiO6, Cs2TlBiBr6

---

### K14W6N17
Space group P2_1/c (No. 14), 148 atoms in the conventional cell
Cell: a = 9.686 Å, b = 12.435 Å, c = 23.990 Å, β = 90.87 °
K ×4 at 0.2607 0.2804 0.7621; neighbours 6 N at 2.70–3.28 Å
K ×4 at 0.5714 0.2390 0.7322; neighbours 6 N at 2.73–3.19 Å
K ×4 at 0.7121 0.3559 0.8706; neighbours 6 N at 2.76–3.35 Å
K ×4 at 0.2751 0.6363 0.3735; neighbours 6 N at 2.66–3.43 Å
K ×4 at 0.0802 0.3991 0.0297; neighbours 6 N at 2.84–2.94 Å
K ×4 at 0.9139 0.6117 0.5302; neighbours 6 N at 2.76–3.05 Å
K ×4 at 0.2397 0.8698 0.0219; neighbours 5 N at 2.70–2.99 Å
K ×4 at 0.7414 0.1325 0.5197; neighbours 5 N at 2.77–3.05 Å
K ×4 at 0.4089 0.3950 0.9544; neighbours 5 N at 2.81–3.02 Å
K ×4 at 0.5685 0.6148 0.4597; neighbours 6 N at 2.79–3.39 Å
K ×4 at 0.0510 0.4218 0.1748; neighbours 7 N at 2.91–3.41 Å
K ×4 at 0.9545 0.5806 0.6713; neighbours 7 N at 2.89–3.43 Å
K ×4 at 0.7003 0.4597 0.1682; neighbours 5 N at 2.76–3.33 Å
K ×4 at 0.3105 0.5527 0.6689; neighbours 5 N at 2.80–3.22 Å
W ×4 at 0.3890 0.0082 0.7526; neighbours 4 N at 1.78–1.92 Å
W ×4 at 0.0856 0.8145 0.7508; neighbours 4 N at 1.80–1.90 Å
W ×4 at 0.0886 0.3381 0.6107; neighbours 4 N at 1.82–1.93 Å
W ×4 at 0.9225 0.6576 0.1077; neighbours 4 N at 1.80–1.97 Å
W ×4 at 0.3830 0.1404 0.6107; neighbours 4 N at 1.81–1.96 Å
W ×4 at 0.6185 0.8567 0.1059; neighbours 4 N at 1.81–1.97 Å
N ×4 at 0.2385 0.9085 0.7579; neighbours 2 W at 1.89–1.92 Å, 5 K at 2.81–3.41 Å
N ×4 at 0.4533 0.4351 0.7508; neighbours 1 W at 1.78 Å, 4 K at 2.70–2.80 Å
N ×4 at 0.1476 0.6779 0.7491; neighbours 1 W at 1.80 Å, 5 K at 2.86–2.99 Å
N ×4 at 0.2315 0.2448 0.8968; neighbours 2 W at 1.92 Å, 4 K at 2.80–3.28 Å
N ×4 at 0.7615 0.7539 0.4036; neighbours 2 W at 1.88–1.95 Å, 3 K at 2.84–3.36 Å
N ×4 at 0.0122 0.3505 0.8140; neighbours 2 W at 1.86–1.97 Å, 4 K at 2.86–3.39 Å
N ×4 at 0.9668 0.6661 0.3125; neighbours 2 W at 1.90–1.93 Å, 4 K at 2.90–3.33 Å
N ×4 at 0.5393 0.2048 0.9201; neighbours 1 W at 1.81 Å, 5 K at 2.70–3.28 Å
N ×4 at 0.4484 0.8006 0.3990; neighbours 1 W at 1.81 Å, 5 K at 2.71–3.19 Å
N ×4 at 0.1292 0.4755 0.9164; neighbours 1 W at 1.82 Å, 6 K at 2.76–3.06 Å
N ×4 at 0.8757 0.5243 0.4121; neighbours 1 W at 1.83 Å, 6 K at 2.74–3.39 Å
N ×4 at 0.3382 0.0306 0.9387; neighbours 1 W at 1.82 Å, 5 K at 2.66–2.99 Å
N ×4 at 0.6443 0.9709 0.4365; neighbours 1 W at 1.81 Å, 5 K at 2.76–2.98 Å
N ×4 at 0.0555 0.7989 0.9342; neighbours 1 W at 1.82 Å, 5 K at 2.72–3.05 Å
N ×4 at 0.9398 0.2061 0.4350; neighbours 1 W at 1.80 Å, 5 K at 2.78–2.96 Å
N ×4 at 0.3973 0.0966 0.8158; neighbours 2 W at 1.87–1.97 Å, 5 K at 2.90–3.43 Å
N ×4 at 0.6326 0.9074 0.3119; neighbours 2 W at 1.88–1.96 Å, 5 K at 2.88–3.35 Å
Volume 722.3 Å³ per formula unit, formation energy -14.70 eV per formula unit